## Crystal structure (calculated, machine-learned potential, ±0.03 eV per atom)

### Na15Ca7Nb5Si9S9O72
Space group P1 (No. 1), 117 atoms in the conventional cell
Cell: a = 8.908 Å, b = 8.942 Å, c = 23.231 Å, α = 87.31 °, β = 87.36 °, γ = 60.56 °
Na: neighbours 5 to 8 O at 2.17–3.04 Å
Ca: neighbours 6 O at 2.14–2.78 Å
Nb: neighbours 6 O at 1.84–2.22 Å
Si: neighbours 4 O at 1.56–1.76 Å
S: neighbours 4 O at 1.44–1.55 Å
O: neighbours 0 to 1 Si at 1.56–1.76 Å, 0 to 2 Ca at 2.14–2.78 Å, 0 to 3 Na at 2.17–3.04 Å, 0 to 1 S at 1.44–1.55 Å, 0 to 1 Nb at 1.84–2.22 Å
Volume 1609.1 Å³ per formula unit, formation energy -292.03 eV per formula unit